# Isostructural MgZP2O7, Z = Ti, V, Cr, Mn, Fe, Co and Ni, P2_1/c (No. 14) (calculated, from a machine-learned potential, ±3 kJ/mol per atom)

| compound | a (Å) | b (Å) | c (Å) | β (°) | volume per formula unit (Å³) | Z–O distance (Å) | formation energy (kJ/mol) |
| --- | --- | --- | --- | --- | --- | --- | --- |
| MgTiP2O7 | 7.023 | 8.481 | 9.046 | 112.9 | 124.1 | 2.17 | −2907 |
| MgVP2O7 | 6.993 | 8.389 | 9.028 | 113.3 | 121.6 | 2.10 | −2868 |
| MgCrP2O7 | 6.981 | 8.289 | 9.179 | 110.6 | 124.3 | 2.01 | −2795 |
| MgMnP2O7 | 7.014 | 8.446 | 9.060 | 113.0 | 123.5 | 2.10 | −2886 |
| MgFeP2O7 | 6.978 | 8.391 | 8.969 | 113.4 | 120.4 | 2.08 | −2736 |
| MgCoP2O7 | 6.952 | 8.304 | 9.011 | 113.7 | 119.1 | 2.05 | −2696 |
| MgNiP2O7 | 6.918 | 8.250 | 8.984 | 114.0 | 117.1 | 2.02 | −2683 |